# Reactions of solids, 0 K (computed)

Ag2Te + BeS ⟶ Ag2S + BeTe   1.59 ± 0.15 eV
2 LiBr + Cs2O ⟶ Li2O + 2 CsBr   -3.86 ± 0.12 eV
3 MgSe + 2 LaBr3 ⟶ 3 MgBr2 + La2Se3   0.04 ± 0.4 eV

* * *

6 KCl + Al2Te3 -> 3 K2Te + 2 AlCl3
Formation energies (eV): KCl -4.53; Al2Te3 -2.83; K2Te -3.56; AlCl3 -7.37.
ΔE = 3×(-3.56) + 2×(-7.37) − 6×(-4.53) − 1×(-2.83) = 4.59 ± 0.5 eV

BeCl2 + CdF2 -> BeF2 + CdCl2
Formation energies (eV): BeCl2 -5.191; CdF2 -7.311; BeF2 -10.728; CdCl2 -4.087.
ΔE = 1×(-10.728) + 1×(-4.087) − 1×(-5.191) − 1×(-7.311) ≈ -2.31 ± 0.04 eV

Cs2O + ZnSe -> Cs2Se + ZnO
Formation energies (eV): Cs2O -3.516; ZnSe -1.846; Cs2Se -3.876; ZnO -3.652.
ΔE = 1×(-3.876) + 1×(-3.652) − 1×(-3.516) − 1×(-1.846) ≈ -2.17 ± 0.15 eV

2 KBr + Rb2S -> K2S + 2 RbBr
Formation energies (eV): KBr -4.01; Rb2S -3.64; K2S -3.76; RbBr -4.03.
ΔE = 1×(-3.76) + 2×(-4.03) − 2×(-4.01) − 1×(-3.64) = -0.16 ± 0.16 eV

* * *

3 CaSe + 2 ScCl3 ⟶ 3 CaCl2 + Sc2Se3   −27 ± 10 kcal/mol
3 CaCl2 + 2 ScBr3 ⟶ 3 CaBr2 + 2 ScCl3   −22 ± 3 kcal/mol
Li2Se + SrBr2 ⟶ 2 LiBr + SrSe   −4 ± 4 kcal/mol
3 CdF2 + 2 ScI3 ⟶ 3 CdI2 + 2 ScF3   −192 ± 3 kcal/mol
Ag2S + SrO ⟶ Ag2O + SrS   26 ± 3 kcal/mol
3 BeSe + Lu2S3 ⟶ 3 BeS + Lu2Se3   −14 ± 8 kcal/mol
3 SrI2 + 2 GaF3 ⟶ 3 SrF2 + 2 GaI3   −41 ± 3 kcal/mol
6 LiCl + Y2Se3 ⟶ 3 Li2Se + 2 YCl3   53 ± 12 kcal/mol

* * *

3 BaF2 + Lu2Te3 ⟶ 3 BaTe + 2 LuF3   -43 ± 10 kcal/mol
GaF3 + ScBr3 ⟶ GaBr3 + ScF3   -43 ± 1.3 kcal/mol
3 ZnF2 + 2 LaN ⟶ Zn3N2 + 2 LaF3   -146 ± 10 kcal/mol
3 CaS + 2 ScI3 ⟶ 3 CaI2 + Sc2S3   -60 ± 7 kcal/mol
2 Na3N + 3 CdF2 ⟶ 6 NaF + Cd3N2   -304 ± 13 kcal/mol
6 NaBr + Lu2S3 ⟶ 3 Na2S + 2 LuBr3   145 ± 9 kcal/mol

* * *

3 Li2S + Sc2Te3 ⟶ 3 Li2Te + Sc2S3   -0.83 ± 0.4 eV
3 Ag2S + Sr3N2 ⟶ 2 Ag3N + 3 SrS   -4.42 ± 0.5 eV

* * *

2 CdO + HfSe2 -> 2 CdSe + HfO2
Formation energies (eV): CdO -2.662; HfSe2 -4.607; CdSe -1.506; HfO2 -11.631.
ΔE = 2×(-1.506) + 1×(-11.631) − 2×(-2.662) − 1×(-4.607) ≈ -4.71 ± 0.2 eV

2 AgBr + MgS -> Ag2S + MgBr2
Formation energies (eV): AgBr -0.974; MgS -3.491; Ag2S -0.309; MgBr2 -5.306.
ΔE = 1×(-0.309) + 1×(-5.306) − 2×(-0.974) − 1×(-3.491) ≈ -0.18 ± 0.14 eV

Mg3N2 + Y2S3 -> 3 MgS + 2 YN
Formation energies (eV): Mg3N2 -4.5347; Y2S3 -12.1830; MgS -3.4912; YN -3.8549.
ΔE = 3×(-3.4912) + 2×(-3.8549) − 1×(-4.5347) − 1×(-12.1830) ≈ -1.47 ± 0.3 eV

MgO + ZnSe -> MgSe + ZnO
Formation energies (eV): MgO -6.257; ZnSe -1.846; MgSe -3.044; ZnO -3.652.
ΔE = 1×(-3.044) + 1×(-3.652) − 1×(-6.257) − 1×(-1.846) ≈ 1.41 ± 0.12 eV

3 CdO + 2 NdBr3 -> 3 CdBr2 + Nd2O3
Formation energies (eV): CdO -2.66; NdBr3 -8.72; CdBr2 -3.16; Nd2O3 -18.72.
ΔE = 3×(-3.16) + 1×(-18.72) − 3×(-2.66) − 2×(-8.72) = -2.78 ± 0.2 eV

2 CaSe + HfBr4 -> 2 CaBr2 + HfSe2
Formation energies (eV): CaSe -4.63; HfBr4 -7.34; CaBr2 -6.96; HfSe2 -4.61.
ΔE = 2×(-6.96) + 1×(-4.61) − 2×(-4.63) − 1×(-7.34) = -1.93 ± 0.3 eV

2 AgI + BaTe -> Ag2Te + BaI2
Formation energies (eV): AgI -0.646; BaTe -4.203; Ag2Te -0.341; BaI2 -6.325.
ΔE = 1×(-0.341) + 1×(-6.325) − 2×(-0.646) − 1×(-4.203) ≈ -1.17 ± 0.18 eV

3 CaTe + 2 AlCl3 -> 3 CaCl2 + Al2Te3
Formation energies (eV): CaTe -3.788; AlCl3 -7.366; CaCl2 -8.300; Al2Te3 -2.827.
ΔE = 3×(-8.300) + 1×(-2.827) − 3×(-3.788) − 2×(-7.366) ≈ -1.63 ± 0.4 eV

2 Ga2O3 + 3 ZrS2 -> 2 Ga2S3 + 3 ZrO2
Formation energies (eV): Ga2O3 -11.39; ZrS2 -5.23; Ga2S3 -4.34; ZrO2 -11.40.
ΔE = 2×(-4.34) + 3×(-11.40) − 2×(-11.39) − 3×(-5.23) = -4.41 ± 0.4 eV

Cs2Se + BeTe -> Cs2Te + BeSe
Formation energies (eV): Cs2Se -3.876; BeTe -1.117; Cs2Te -3.675; BeSe -2.106.
ΔE = 1×(-3.675) + 1×(-2.106) − 1×(-3.876) − 1×(-1.117) ≈ -0.79 ± 0.15 eV